# Relaxed crystal structures (calculated, from a machine-learned potential, ±0.05 eV/atom)

Na5Mg2Sn2P5SO24
Space group P1 (No. 1), 117 atoms in the conventional cell
Cell: a = 8.745 Å, b = 8.754 Å, c = 21.653 Å, α = 89.95 °, β = 89.75 °, γ = 60.07 °
Na: neighbours 6 to 9 O at 2.28–3.04 Å
Mg: neighbours 6 O at 1.95–2.26 Å
Sn: neighbours 6 O at 1.96–2.19 Å
P: neighbours 4 O at 1.48–1.58 Å
S: neighbours 4 O at 1.43–1.51 Å
O: neighbours 0 to 1 S at 1.43–1.51 Å, 0 to 1 Mg at 1.95–2.26 Å, 0 to 3 Na at 2.28–3.04 Å, 0 to 1 P at 1.48–1.58 Å, 0 to 1 Sn at 1.96–2.19 Å
Volume 478.9 Å³ per formula unit, formation energy -2.467 eV/atom

---

Ce6Pd12In5
Space group P6_3/mcm (No. 193), 46 atoms in the conventional cell
Cell: a = 8.166 Å, c = 15.945 Å
Ce ×12 at 0.7219 0.0000 0.1233; neighbours 8 Pd at 2.90–3.20 Å, 5 In at 3.39–3.56 Å, 5 Ce at 3.93–4.54 Å
In ×6 at 0.6301 0.0000 0.7500; neighbours 7 Pd at 2.87–3.02 Å, 6 Ce at 3.39–3.51 Å
In ×4 at 0.3333 0.6667 0.5000; neighbours 8 Pd at 2.66–2.78 Å, 6 Ce at 3.56 Å
Pd ×12 at 0.3827 0.0000 0.0699; neighbours 3 In at 2.78–2.87 Å, 4 Ce at 2.90–3.20 Å, 4 Pd at 2.94–3.32 Å
Pd ×8 at 0.3333 0.6667 0.8332; neighbours 4 Pd at 2.65–2.98 Å, 4 In at 2.66–2.91 Å, 3 Ce at 3.05 Å
Pd ×2 at 0.0000 0.0000 0.5000; neighbours 6 Ce at 3.00 Å, 6 Pd at 3.32 Å
Pd ×2 at 0.0000 0.0000 0.2500; neighbours 3 In at 3.02 Å, 6 Ce at 3.04 Å
Volume 460.4 Å³ per formula unit, formation energy -0.886 eV/atom

---

CrPO5
Space group P-1 (No. 2), 28 atoms in the conventional cell
Cell: a = 5.106 Å, b = 8.106 Å, c = 8.820 Å, α = 105.54 °, β = 99.93 °, γ = 91.40 °
Cr ×2 at 0.8016 0.2213 0.5570; neighbours 4 O at 1.56–1.78 Å
Cr ×2 at 0.2845 0.2753 0.0693; neighbours 6 O at 1.85–1.93 Å
P ×2 at 0.7277 0.0781 0.8474; neighbours 4 O at 1.49–1.57 Å
P ×2 at 0.1870 0.5017 0.8091; neighbours 4 O at 1.51–1.59 Å
O ×2 at 0.6648 0.1100 0.6775; neighbours 1 P at 1.57 Å, 1 Cr at 1.78 Å
O ×2 at 0.0235 0.1279 0.9118; neighbours 1 P at 1.52 Å, 1 Cr at 1.88 Å
O ×2 at 0.8523 0.0956 0.3966; neighbours 1 Cr at 1.57 Å
O ×2 at 0.5526 0.1814 0.9504; neighbours 1 P at 1.49 Å, 1 Cr at 1.92 Å
O ×2 at 0.3238 0.1162 0.1865; neighbours 1 P at 1.53 Å, 1 Cr at 1.85 Å
O ×2 at 0.1071 0.3345 0.6633; neighbours 1 P at 1.59 Å, 1 Cr at 1.77 Å
O ×2 at 0.5944 0.3469 0.5120; neighbours 1 Cr at 1.56 Å
O ×2 at 0.5501 0.4272 0.2172; neighbours 1 P at 1.53 Å, 1 Cr at 1.87 Å
O ×2 at 0.2276 0.4438 0.9605; neighbours 1 P at 1.51 Å, 1 Cr at 1.87 Å
O ×2 at 0.9705 0.6237 0.8018; neighbours 1 P at 1.51 Å, 1 Cr at 1.93 Å
Volume 86.4 Å³ per formula unit, formation energy -2.047 eV/atom

---

Mg3Si4
Space group P1 (No. 1), 14 atoms in the conventional cell
Cell: a = 5.570 Å, b = 5.826 Å, c = 8.196 Å, α = 95.28 °, β = 103.14 °, γ = 91.66 °
Mg ×1 at 0.2185 0.8584 0.5453; neighbours 5 Si at 2.67–2.85 Å, 6 Mg at 3.09–3.47 Å
Mg ×1 at 0.7762 0.5773 0.3082; neighbours 6 Si at 2.69–3.12 Å, 4 Mg at 3.09–3.34 Å
Mg ×1 at 0.5209 0.9295 0.9164; neighbours 6 Si at 2.71–3.04 Å, 4 Mg at 2.99–3.28 Å
Mg ×1 at 0.9731 0.0867 0.2163; neighbours 6 Si at 2.76–3.01 Å, 5 Mg at 3.04–3.34 Å
Mg ×1 at 0.5044 0.3448 0.5503; neighbours 6 Si at 2.80–3.00 Å, 4 Mg at 3.13–3.47 Å
Mg ×1 at 0.9771 0.1538 0.8532; neighbours 6 Si at 2.74–2.86 Å, 5 Mg at 2.99–3.47 Å
Si ×1 at 0.3660 0.3057 0.1301; neighbours 3 Si at 2.38–2.43 Å, 4 Mg at 2.76–2.95 Å
Si ×1 at 0.5093 0.9779 0.2696; neighbours 3 Si at 2.38–2.42 Å, 5 Mg at 2.78–3.01 Å
Si ×1 at 0.9425 0.6990 0.9529; neighbours 3 Si at 2.39–2.48 Å, 3 Mg at 2.71–2.95 Å
Si ×1 at 0.2041 0.5575 0.7695; neighbours 3 Si at 2.43–2.46 Å, 4 Mg at 2.67–2.94 Å
Si ×1 at 0.2065 0.6615 0.2227; neighbours 3 Si at 2.39 Å, 3 Mg at 2.69–2.83 Å
Si ×1 at 0.9966 0.2740 0.5410; neighbours 2 Si at 2.43–2.65 Å, 6 Mg at 2.74–2.83 Å
Si ×1 at 0.7124 0.9055 0.5524; neighbours 2 Si at 2.42–2.65 Å, 5 Mg at 2.73–2.85 Å
Si ×1 at 0.5923 0.4148 0.9255; neighbours 3 Si at 2.43–2.48 Å, 5 Mg at 2.80–3.12 Å
Volume 128.8 Å³ per formula unit, formation energy 0.105 eV/atom